Relaxed crystal structure (computed, ±0.7 kcal/mol per atom)

### Na6Ga5Nb3Si6S6O48
Space group P1 (No. 1), 222 atoms in the conventional cell
Cell: a = 8.587 Å, b = 15.005 Å, c = 21.901 Å, α = 89.27 °, β = 89.28 °, γ = 89.40 °
Na: neighbours 5 to 8 O at 2.19–3.04 Å
Nb: neighbours 6 O at 1.80–2.21 Å
Ga: neighbours 4 to 6 O at 1.78–2.32 Å
Si: neighbours 4 O at 1.56–1.71 Å
S: neighbours 4 O at 1.43–1.52 Å
O: neighbours 0 to 1 Si at 1.56–1.71 Å, 0 to 1 Ga at 1.78–2.32 Å, 0 to 3 Na at 2.19–3.04 Å, 0 to 1 S at 1.43–1.52 Å, 0 to 1 Nb at 1.80–2.21 Å
Volume 940.5 Å³ per formula unit, formation energy -3933 kcal/mol